Lowest-energy products of mixtures of solids, 0 K (computed, machine-learned potential)

5 MoO2 + 8 K = 3 Mo + 2 K4MoO5   -931 ± 40 kJ/mol
2 Hf3N4 + 5 Tm = 3 Hf2N + 5 TmN   -654 ± 150 kJ/mol
4 EuO + 4 GeO2 = Ge + Eu2Ge2O7 + Eu2GeO5   -534 ± 40 kJ/mol

---

MoO2 + Re2O7 → MoO3 + 2 ReO3   -94 ± 19 kJ/mol
TmI3 + Rh: no products of lower energy found
YbCl3 + SiCl4: no products of lower energy found
12 ZnTe + 19 Ti → 3 Ti5Te4 + 4 TiZn3   -984 ± 150 kJ/mol
BeS + Cs2S: no products of lower energy found
CdSe + 2 Cs → Cd + Cs2Se   -229 ± 15 kJ/mol

---

2 MoO2 + 2 UO3 → UO2 + UMo2O8   -0.72 ± 0.2 eV
3 OsS2 + 4 Pr → 3 Os + 2 Pr2S3   -19.94 ± 0.4 eV
ZnBr2 + CoBr2: no products of lower energy found
Ga2Te3 + OsTe2: no products of lower energy found
LaI3 + ZrI4: no products of lower energy found
8 YbBr3 + 6 Zr → 8 YbBr2 + 5 ZrBr + ZrBr3   -9.35 ± 0.7 eV
BeS + Tb2S3: no products of lower energy found
ZnTe + Cr: no products of lower energy found
CF4 + BiF3: no products of lower energy found
Cs2Te + Ti: no products of lower energy found